# Crystal structures (computed, ±1.2 kcal/mol per atom)

### BaCaCeCrO6
Space group P1 (No. 1), 10 atoms in the conventional cell
Cell: a = 5.713 Å, b = 5.725 Å, c = 5.760 Å, α = 60.91 °, β = 60.34 °, γ = 60.31 °
Ba ×1 at 0.7508 0.7517 0.7494; neighbours 12 O at 2.60–3.18 Å
Ca ×1 at 0.2308 0.2705 0.2729; neighbours 6 O at 2.45–2.62 Å
Ce ×1 at 0.0004 0.0008 0.0079; neighbours 6 O at 2.17–2.31 Å
Cr ×1 at 0.5036 0.5008 0.5055; neighbours 6 O at 1.84–2.02 Å
O ×1 at 0.2954 0.7940 0.6561; neighbours 1 Cr at 1.84 Å, 1 Ce at 2.31 Å, 1 Ca at 2.53 Å, 2 Ba at 2.78–3.00 Å
O ×1 at 0.6703 0.2328 0.2999; neighbours 1 Cr at 1.97 Å, 1 Ce at 2.17 Å, 1 Ca at 2.49 Å, 2 Ba at 2.74–3.14 Å
O ×1 at 0.2468 0.6833 0.2854; neighbours 1 Cr at 1.97 Å, 1 Ce at 2.17 Å, 1 Ca at 2.45 Å, 2 Ba at 2.78–3.02 Å
O ×1 at 0.7785 0.2864 0.6789; neighbours 1 Cr at 1.85 Å, 1 Ce at 2.28 Å, 1 Ca at 2.48 Å, 2 Ba at 2.80–2.96 Å
O ×1 at 0.7684 0.7077 0.2114; neighbours 1 Cr at 1.96 Å, 1 Ce at 2.17 Å, 2 Ba at 2.60–3.18 Å, 1 Ca at 2.62 Å
O ×1 at 0.2550 0.2720 0.8327; neighbours 1 Cr at 2.02 Å, 1 Ce at 2.19 Å, 1 Ca at 2.47 Å, 2 Ba at 2.88–2.97 Å
Volume 134.8 Å³ per formula unit, formation energy -690 kcal/mol

### FeH10NS2O11
Space group P2_1/c (No. 14), 100 atoms in the conventional cell
Cell: a = 9.892 Å, b = 10.054 Å, c = 9.463 Å, β = 94.52 °
Fe ×4 at 0.2846 0.3860 0.4882; neighbours 6 O at 1.97–2.02 Å
H ×4 at 0.1983 0.6027 0.9992; neighbours 1 N at 1.03 Å
H ×4 at 0.1126 0.5329 0.8597; neighbours 1 N at 1.02 Å
H ×4 at 0.1694 0.4399 0.9959; neighbours 1 N at 1.03 Å
H ×4 at 0.2823 0.5077 0.8903; neighbours 1 N at 1.03 Å
H ×4 at 0.1827 0.6196 0.5500; neighbours 1 O at 0.99 Å
H ×4 at 0.0886 0.5660 0.4194; neighbours 1 O at 0.98 Å
H ×4 at 0.4540 0.1793 0.5587; neighbours 1 O at 0.98 Å
H ×4 at 0.4544 0.2089 0.3936; neighbours 1 O at 0.98 Å
H ×4 at 0.7004 0.2843 0.8154; neighbours 1 O at 0.98 Å
H ×4 at 0.8583 0.2954 0.8095; neighbours 1 O at 0.98 Å
S ×4 at 0.5116 0.4861 0.7249; neighbours 4 O at 1.46–1.49 Å
S ×4 at 0.1069 0.2469 0.7224; neighbours 4 O at 1.45–1.49 Å
N ×4 at 0.1918 0.5199 0.9345; neighbours 4 H at 1.02 Å
O ×4 at 0.4623 0.5519 0.8478; neighbours 1 S at 1.46 Å
O ×4 at 0.5364 0.3446 0.7518; neighbours 1 S at 1.46 Å
O ×4 at 0.6401 0.5503 0.6894; neighbours 1 S at 1.49 Å, 1 Fe at 2.00 Å
O ×4 at 0.4093 0.5040 0.6027; neighbours 1 S at 1.49 Å, 1 Fe at 1.97 Å
O ×4 at 0.9979 0.3456 0.7205; neighbours 1 S at 1.46 Å
O ×4 at 0.2300 0.3096 0.6705; neighbours 1 S at 1.49 Å, 1 Fe at 2.00 Å
O ×4 at 0.1412 0.2119 0.8744; neighbours 1 S at 1.49 Å, 1 Fe at 1.98 Å
O ×4 at 0.0685 0.1289 0.6414; neighbours 1 S at 1.45 Å
O ×4 at 0.4097 0.2302 0.4798; neighbours 2 H at 0.98 Å, 1 Fe at 2.00 Å
O ×4 at 0.1530 0.5384 0.4976; neighbours 2 H at 0.98 Å, 1 Fe at 2.02 Å
O ×4 at 0.7870 0.2659 0.8683; neighbours 2 H at 0.98 Å
Volume 234.5 Å³ per formula unit, formation energy -715 kcal/mol

### LiB9
Space group P6_3cm (No. 185), 20 atoms in the conventional cell
Cell: a = 5.716 Å, c = 5.024 Å
Li ×2 at 0.0000 0.0000 0.5748; neighbours 12 B at 2.43–2.49 Å, 2 Li at 2.51 Å
B ×6 at 0.3707 0.3707 0.3140; neighbours 6 B at 1.73–1.91 Å, 2 Li at 2.44–2.49 Å
B ×12 at 0.6960 0.5274 0.4734; neighbours 6 B at 1.67–1.91 Å, 1 Li at 2.43 Å
Volume 71.1 Å³ per formula unit, formation energy 13 kcal/mol

### CsScO2
Space group Fd-3m (No. 227), 32 atoms in the conventional cell, origin choice 2
Cell: a = 8.993 Å
Cs ×8 at 0.3750 0.3750 0.8750; neighbours 12 O at 3.73 Å
Sc ×8 at 0.3750 0.8750 0.8750; neighbours 4 O at 1.95 Å
O ×16 at 0.0000 0.5000 0.0000; neighbours 2 Sc at 1.95 Å, 6 Cs at 3.73 Å
Volume 90.9 Å³ per formula unit, formation energy -269 kcal/mol
Same arrangement of atoms: RbFeO2, CsVN2, CsAlO2, KAlO2

### SmDyFe17
Space group R3m (No. 160), 57 atoms in the conventional cell
Cell: a = 8.498 Å, c = 12.433 Å
Sm ×3 at 0.3333 0.6667 0.0074; neighbours 19 Fe at 3.02–3.28 Å, 1 Dy at 3.97 Å
Dy ×3 at 0.3333 0.6667 0.3268; neighbours 19 Fe at 3.02–3.26 Å, 1 Sm at 3.97 Å
Fe ×9 at 0.1665 0.3330 0.1776; neighbours 9 Fe at 2.46–2.65 Å, 1 Dy at 3.08 Å, 2 Sm at 3.18–3.24 Å
Fe ×9 at 0.5006 0.0012 0.1561; neighbours 9 Fe at 2.45–2.64 Å, 1 Sm at 3.08 Å, 2 Dy at 3.17–3.25 Å
Fe ×9 at 0.4998 0.9995 0.4998; neighbours 10 Fe at 2.43–2.61 Å, 1 Dy at 3.26 Å, 1 Sm at 3.28 Å
Fe ×18 at 0.3738 0.3338 0.3333; neighbours 11 Fe at 2.43–3.52 Å, 1 Dy at 3.02 Å, 1 Sm at 3.02 Å
Fe ×3 at 0.3333 0.6667 0.5702; neighbours 13 Fe at 2.39–2.76 Å, 1 Dy at 3.03 Å
Fe ×3 at 0.3333 0.6667 0.7626; neighbours 13 Fe at 2.39–2.76 Å, 1 Sm at 3.04 Å
Volume 259.2 Å³ per formula unit, formation energy 8 kcal/mol
Same arrangement of atoms: SmYFe17, NdErFe17, SmErFe17

### LiCo3OF5
Space group P1 (No. 1), 40 atoms in the conventional cell
Cell: a = 8.253 Å, b = 8.291 Å, c = 8.298 Å, α = 109.19 °, β = 108.98 °, γ = 109.36 °
Li ×1 at 0.4823 0.4826 0.4790; neighbours 1 O at 1.99 Å, 5 F at 2.04–2.18 Å
Li ×1 at 0.5197 0.0058 0.0044; neighbours 1 O at 1.98 Å, 5 F at 1.99–2.13 Å
Li ×1 at 0.0367 0.0302 0.5259; neighbours 1 O at 1.95 Å, 4 F at 1.99–2.13 Å
Li ×1 at 0.9918 0.4972 0.9759; neighbours 5 F at 1.95–2.33 Å, 1 O at 1.97 Å
Co ×1 at 0.2898 0.0521 0.2452; neighbours 1 O at 1.92 Å, 5 F at 2.04–2.14 Å
Co ×1 at 0.2500 0.2233 0.9726; neighbours 2 O at 1.93–1.97 Å, 4 F at 2.11–2.24 Å
Co ×1 at 0.7624 0.2952 0.5438; neighbours 1 O at 1.92 Å, 5 F at 2.06–2.15 Å
Co ×1 at 0.0313 0.2372 0.2573; neighbours 2 O at 1.93–1.97 Å, 4 F at 2.10–2.29 Å
Co ×1 at 0.5167 0.2544 0.7847; neighbours 1 O at 1.91 Å, 5 F at 2.01–2.17 Å
Co ×1 at 0.7850 0.5334 0.2464; neighbours 6 F at 1.97–2.10 Å
Co ×1 at 0.2075 0.4589 0.7481; neighbours 2 O at 1.97 Å, 4 F at 2.05–2.25 Å
Co ×1 at 0.4624 0.7536 0.2165; neighbours 6 F at 1.99–2.07 Å
Co ×1 at 0.9684 0.7354 0.7200; neighbours 1 O at 1.91 Å, 5 F at 2.03–2.18 Å
Co ×1 at 0.7571 0.7993 0.0407; neighbours 1 O at 1.92 Å, 5 F at 2.07–2.16 Å
Co ×1 at 0.2491 0.7191 0.4671; neighbours 6 F at 1.99–2.10 Å
Co ×1 at 0.7189 0.9657 0.7685; neighbours 1 O at 1.93 Å, 5 F at 2.00–2.17 Å
O ×1 at 0.2779 0.2550 0.7559; neighbours 3 Co at 1.91–1.97 Å, 1 Li at 1.95 Å
O ×1 at 0.7777 0.0352 0.0350; neighbours 3 Co at 1.92 Å, 1 Li at 1.98 Å
O ×1 at 0.0015 0.5298 0.7535; neighbours 3 Co at 1.91–1.98 Å, 1 Li at 1.97 Å
O ×1 at 0.2593 0.2630 0.2185; neighbours 3 Co at 1.92–1.97 Å, 1 Li at 1.99 Å
F ×1 at 0.0449 0.9726 0.2766; neighbours 1 Li at 1.99 Å, 3 Co at 2.04–2.29 Å
F ×1 at 0.5509 0.0424 0.2816; neighbours 3 Co at 2.07–2.11 Å, 1 Li at 2.13 Å
F ×1 at 0.5019 0.2695 0.5434; neighbours 3 Co at 2.01–2.14 Å, 1 Li at 2.05 Å
F ×1 at 0.7649 0.5412 0.9927; neighbours 1 Li at 2.06 Å, 3 Co at 2.07–2.15 Å
F ×1 at 0.9456 0.2105 0.4652; neighbours 1 Li at 2.01 Å, 3 Co at 2.06–2.24 Å
F ×1 at 0.7602 0.2189 0.7666; neighbours 3 Co at 2.02–2.17 Å, 1 Li at 2.07 Å
F ×1 at 0.5552 0.2698 0.0543; neighbours 3 Co at 1.98–2.24 Å, 1 Li at 1.99 Å
F ×1 at 0.2667 0.5150 0.5419; neighbours 3 Co at 2.02–2.27 Å, 1 Li at 2.08 Å
F ×1 at 0.7166 0.4918 0.4410; neighbours 3 Co at 1.97–2.18 Å, 1 Li at 2.04 Å
F ×1 at 0.4547 0.7235 0.9562; neighbours 3 Co at 2.05–2.16 Å, 1 Li at 2.08 Å
F ×1 at 0.2419 0.7941 0.2536; neighbours 3 Co at 2.05–2.07 Å, 1 Li at 2.33 Å
F ×1 at 0.7234 0.7045 0.7608; neighbours 3 Co at 2.08–2.16 Å, 1 Li at 2.13 Å
F ×1 at 0.0385 0.7694 0.5035; neighbours 3 Co at 2.01–2.13 Å, 1 Li at 2.11 Å
F ×1 at 0.2341 0.4836 0.0354; neighbours 1 Li at 1.95 Å, 3 Co at 1.99–2.25 Å
F ×1 at 0.9969 0.4682 0.2285; neighbours 3 Co at 2.03–2.10 Å, 1 Li at 2.18 Å
F ×1 at 0.7130 0.7495 0.2597; neighbours 3 Co at 2.00–2.10 Å
F ×1 at 0.5144 0.7517 0.4724; neighbours 3 Co at 2.03–2.12 Å, 1 Li at 2.18 Å
F ×1 at 0.2356 0.9471 0.9537; neighbours 3 Co at 2.03–2.20 Å, 1 Li at 2.09 Å
F ×1 at 0.4436 0.9621 0.7224; neighbours 3 Co at 1.99–2.17 Å, 1 Li at 2.08 Å
F ×1 at 0.9517 0.9878 0.7312; neighbours 3 Co at 2.00–2.22 Å, 1 Li at 2.13 Å
Volume 110.5 Å³ per formula unit, formation energy -503 kcal/mol

### LiOsO3
Space group R-3c (No. 167), 30 atoms in the conventional cell
Cell: a = 5.082 Å, c = 13.044 Å
Li ×6 at 0.0000 0.0000 0.7500; neighbours 3 O at 1.89 Å
Os ×6 at 0.6667 0.3333 0.8333; neighbours 6 O at 1.94 Å
O ×18 at 0.3726 0.0000 0.7500; neighbours 1 Li at 1.89 Å, 2 Os at 1.94 Å
Volume 48.6 Å³ per formula unit, formation energy -162 kcal/mol
Same arrangement of atoms: HgSnO3, LiMnF3

### TlFeO2
Space group R-3m (No. 166), 24 atoms in the conventional cell
Cell: a = 5.800 Å, c = 15.784 Å
Tl ×6 at 0.0000 0.0000 0.2018; neighbours 3 O at 2.67 Å
Fe ×6 at 0.3333 0.6667 0.2823; neighbours 4 O at 1.83–1.86 Å
O ×9 at 0.6667 0.8333 0.3333; neighbours 2 Fe at 1.86 Å, 2 Tl at 2.67 Å
O ×3 at 0.3333 0.6667 0.1667; neighbours 2 Fe at 1.83 Å
Volume 76.6 Å³ per formula unit, formation energy -105 kcal/mol

# Crystal structures (±0.05 eV per atom)

NaCo3H2As3O12
Space group C2/c (No. 15), 84 atoms in the conventional cell
Cell: a = 11.977 Å, b = 12.361 Å, c = 6.752 Å, β = 113.02 °
Na ×4 at 0.0000 0.9718 0.2500; neighbours 6 O at 2.32–2.91 Å
Co ×4 at 0.0000 0.7224 0.7500; neighbours 6 O at 2.10–2.15 Å
Co ×8 at 0.7090 0.3388 0.6187; neighbours 6 O at 2.05–2.13 Å
As ×4 at 0.0000 0.3133 0.7500; neighbours 4 O at 1.68–1.70 Å
As ×8 at 0.2831 0.6147 0.8897; neighbours 4 O at 1.66–1.73 Å
H ×8 at 0.1131 0.5115 0.8068; neighbours 1 O at 1.04 Å
O ×8 at 0.0344 0.7654 0.4729; neighbours 1 As at 1.70 Å, 2 Co at 2.13 Å, 1 Na at 2.91 Å
O ×8 at 0.8840 0.3957 0.7287; neighbours 1 As at 1.68 Å, 1 Co at 2.05 Å
O ×8 at 0.1549 0.8208 0.8744; neighbours 1 As at 1.67 Å, 2 Co at 2.08–2.10 Å
O ×8 at 0.8690 0.5936 0.6634; neighbours 1 H at 1.04 Å, 1 As at 1.73 Å, 1 Co at 2.15 Å
O ×8 at 0.2885 0.6864 0.6850; neighbours 1 As at 1.66 Å, 2 Co at 2.08 Å
O ×8 at 0.6463 0.4966 0.5936; neighbours 1 As at 1.67 Å, 1 Co at 2.07 Å, 2 Na at 2.32–2.41 Å
Volume 230.0 Å³ per formula unit, formation energy -31.89 eV per formula unit

SrBrO5
Space group P-1 (No. 2), 14 atoms in the conventional cell
Cell: a = 5.942 Å, b = 7.542 Å, c = 8.086 Å, α = 100.40 °, β = 109.34 °, γ = 110.64 °
Sr ×2 at 0.7609 0.8577 0.1645; neighbours 5 O at 2.50–3.33 Å, 3 Br at 3.06–3.09 Å
Br ×2 at 0.2991 0.9569 0.1495; neighbours 3 Sr at 3.06–3.09 Å
O ×2 at 0.9789 0.4511 0.7184; neighbours 1 O at 1.20 Å, 1 Sr at 3.33 Å
O ×2 at 0.0907 0.6112 0.7037; neighbours 1 O at 1.20 Å
O ×2 at 0.5492 0.5069 0.9361; neighbours 1 O at 1.35 Å, 2 Sr at 2.50–2.52 Å
O ×2 at 0.9610 0.9063 0.5046; neighbours 1 O at 1.35 Å, 2 Sr at 2.51 Å
O ×2 at 0.5084 0.4772 0.4274; neighbours 1 O at 1.21 Å
Volume 150.7 Å³ per formula unit, formation energy -6.66 eV per formula unit

EuCrO3
Space group Pnma (No. 62), 20 atoms in the conventional cell
Cell: a = 5.513 Å, b = 7.586 Å, c = 5.317 Å
Eu ×4 at 0.0582 0.7500 0.5133; neighbours 10 O at 2.28–3.29 Å
Cr ×4 at 0.0000 0.5000 0.0000; neighbours 6 O at 1.97–1.99 Å
O ×4 at 0.4710 0.7500 0.4061; neighbours 2 Cr at 1.97 Å, 4 Eu at 2.28–3.29 Å
O ×8 at 0.2984 0.5487 0.8013; neighbours 2 Cr at 1.98 Å, 3 Eu at 2.31–2.65 Å
Volume 55.6 Å³ per formula unit, formation energy -14.89 eV per formula unit